# Lowest-energy products of mixtures of solids, 0 K (calculated, machine-learned potential)

Sc2Se3 + Er2Se3: no products of lower energy found
3 CdS + 2 Ac ⟶ 3 Cd + Ac2S3   -176 ± 16 kcal/mol
3 PtTe2 + 5 Lu ⟶ LuPt3 + 2 Lu2Te3   -379 ± 12 kcal/mol
OsO2 + Ac2O3: no products of lower energy found
HfI4 + GeI4: no products of lower energy found
Co2S3 + BaS: no products of lower energy found

---

Er2O3 + Gd2O3: no products of lower energy found
Ir2S3 + 2 Ho -> 2 Ir + Ho2S3   -9.71 ± 0.2 eV
SnBr4 + HfBr4: no products of lower energy found
CaSe + Ce: no products of lower energy found
PtI4 + 2 Ba -> Pt + 2 BaI2   -12.02 ± 0.14 eV
RhBr3 + AlBr3: no products of lower energy found
ReS2 + P2S5: no products of lower energy found
4 HF + Th -> 2 H2 + ThF4   -8.83 ± 0.5 eV

---

Rh2Se3 + ReSe2: no products of lower energy found

2 GeSe + Re → 2 Ge + ReSe2
Formation energies (eV): GeSe -0.485; Re 0.000; Ge 0.000; ReSe2 -1.344.
ΔE = 2×(0.000) + 1×(-1.344) − 2×(-0.485) − 1×(0.000) ≈ -0.37 ± 0.19 eV

CoF3 + Eu → Co + EuF3
Formation energies (eV): CoF3 -8.16; Eu 0.00; Co 0.00; EuF3 -16.67.
ΔE = 1×(0.00) + 1×(-16.67) − 1×(-8.16) − 1×(0.00) = -8.51 ± 0.1 eV

SiSe2 + Ga2Se3: no products of lower energy found

Eu2O3 + 2 Ho → 2 Eu + Ho2O3
Formation energies (eV): Eu2O3 -17.28; Ho 0.00; Eu 0.00; Ho2O3 -19.57.
ΔE = 2×(0.00) + 1×(-19.57) − 1×(-17.28) − 2×(0.00) = -2.29 ± 0.14 eV

NaF + CoF3 → NaCoF4
Formation energies (eV): NaF -5.973; CoF3 -8.161; NaCoF4 -14.586.
ΔE = 1×(-14.586) − 1×(-5.973) − 1×(-8.161) ≈ -0.45 ± 0.04 eV

NaF + CF4: no products of lower energy found

WCl6 + FeCl2: no products of lower energy found

2 EuCl3 + Nd → 2 EuCl2 + NdCl2
Formation energies (eV): EuCl3 -9.622; Nd 0.000; EuCl2 -8.556; NdCl2 -7.338.
ΔE = 2×(-8.556) + 1×(-7.338) − 2×(-9.622) − 1×(0.000) ≈ -5.21 ± 0.18 eV

5 Sb2O5 + 3 Cs2O → 2 Cs3Sb5O14
Formation energies (eV): Sb2O5 -10.552; Cs2O -3.516; Cs3Sb5O14 -39.294.
ΔE = 2×(-39.294) − 5×(-10.552) − 3×(-3.516) ≈ -15.28 ± 0.7 eV

---

In2O3 + MoO3: no products of lower energy found
PbF4 + SnF4: no products of lower energy found
CeO2 + Ac2O3: no products of lower energy found
Nd2Te3 + Ho -> HoTe + 2 NdTe   -118 ± 20 kJ/mol
TlCl3 + Ce -> Tl + CeCl3   -745 ± 10 kJ/mol
GaF3 + DyF3: no products of lower energy found